Ternary oxides from B2O3 and oxides of the 3d metals (computed, from a machine-learned potential, ±8 kJ/mol)

Sc: reaction Sc2O3 + B2O3 = 2 ScBO3; reaction energy per formula unit formed -39 kJ/mol. Cr: reaction Cr2O3 + B2O3 = 2 CrBO3; reaction energy per formula unit formed -21 kJ/mol. Fe: reaction Fe2O3 + B2O3 = 2 FeBO3; reaction energy per formula unit formed -7 kJ/mol.


Ternary oxides from B2O3 and oxides of group 3 (±0.08 eV)

element  reaction                 energy per formula unit of product (eV)  change in volume (%)
Sc       Sc2O3 + B2O3 -> 2 ScBO3  -0.40                                    3.6
Y        Y2O3 + B2O3 -> 2 YBO3    -0.89                                    -2.5
La       La2O3 + B2O3 -> 2 LaBO3  -1.18                                    3.5


Ternary oxides from Cr2O3 and oxides of the lanthanides

| element | reaction | reaction energy per formula unit formed (eV) |
| --- | --- | --- |
| La | La2O3 + Cr2O3 ⟶ 2 LaCrO3 | -0.70 |
| Ce | Ce2O3 + Cr2O3 ⟶ 2 CeCrO3 | -0.62 |
| Pr | Pr2O3 + Cr2O3 ⟶ 2 PrCrO3 | -0.59 |
| Nd | Nd2O3 + Cr2O3 ⟶ 2 NdCrO3 | -0.57 |
| Sm | Sm2O3 + Cr2O3 ⟶ 2 SmCrO3 | -0.47 |
| Eu | Eu2O3 + Cr2O3 ⟶ 2 EuCrO3 | -0.38 |
| Gd | Gd2O3 + Cr2O3 ⟶ 2 GdCrO3 | -0.46 |
| Tb | Tb2O3 + Cr2O3 ⟶ 2 TbCrO3 | -0.41 |
| Dy | Dy2O3 + Cr2O3 ⟶ 2 DyCrO3 | -0.38 |
| Ho | Ho2O3 + Cr2O3 ⟶ 2 HoCrO3 | -0.35 |
| Er | Er2O3 + Cr2O3 ⟶ 2 ErCrO3 | -0.34 |
| Tm | Tm2O3 + Cr2O3 ⟶ 2 TmCrO3 | -0.29 |
| Lu | Lu2O3 + Cr2O3 ⟶ 2 LuCrO3 | -0.24 |